Crystal structure (computed, from a machine-learned potential, ±0.03 eV/atom)

FePO6
Space group P2_1/c (No. 14), 64 atoms in the conventional cell
Cell: a = 9.015 Å, b = 10.929 Å, c = 9.312 Å, β = 90.56 °
Fe ×4 at 0.3196 0.8678 0.5670; neighbours 4 O at 1.84–1.86 Å
Fe ×4 at 0.8211 0.6334 0.4176; neighbours 4 O at 1.84 Å
P ×4 at 0.1791 0.8738 0.8947; neighbours 4 O at 1.52 Å
P ×4 at 0.6844 0.6303 0.0931; neighbours 4 O at 1.52 Å
O ×4 at 0.5224 0.8479 0.5516; neighbours 1 P at 1.53 Å, 1 Fe at 1.85 Å
O ×4 at 0.0152 0.6398 0.3546; neighbours 1 P at 1.53 Å, 1 Fe at 1.85 Å
O ×4 at 0.2719 0.8750 0.7591; neighbours 1 P at 1.52 Å, 1 Fe at 1.85 Å
O ×4 at 0.6988 0.6285 0.2567; neighbours 1 P at 1.53 Å, 1 Fe at 1.85 Å
O ×4 at 0.2046 0.5065 0.4746; neighbours 1 P at 1.52 Å, 1 Fe at 1.84 Å
O ×4 at 0.7369 0.9918 0.5319; neighbours 1 P at 1.53 Å, 1 Fe at 1.86 Å
O ×4 at 0.5179 0.6067 0.7453; neighbours 1 O at 1.21 Å
O ×4 at 0.0597 0.8860 0.2367; neighbours 1 O at 1.21 Å
O ×4 at 0.4956 0.5778 0.6221; neighbours 1 O at 1.21 Å
O ×4 at 0.9680 0.9098 0.3257; neighbours 1 O at 1.21 Å
O ×4 at 0.2252 0.7667 0.9895; neighbours 1 P at 1.52 Å, 1 Fe at 1.84 Å
O ×4 at 0.7799 0.7332 0.0333; neighbours 1 P at 1.52 Å, 1 Fe at 1.85 Å
Volume 114.7 Å³ per formula unit, formation energy -1.635 eV/atom